## Relaxed crystal structures (computed, ±5 kJ/mol per atom)

LiZn2Fe4O8
Space group Cm (No. 8), 30 atoms in the conventional cell
Cell: a = 11.016 Å, b = 5.886 Å, c = 5.738 Å, β = 121.37 °
Li ×2; neighbours 4 O at 1.82–1.90 Å
Zn ×4; neighbours 5 O at 2.03–2.11 Å
Fe ×2; neighbours 4 O at 1.91–1.94 Å
Fe ×2; neighbours 4 O at 1.88 Å
Fe ×2; neighbours 5 O at 1.92–2.03 Å
Fe ×2; neighbours 5 O at 1.93–2.06 Å
O ×2; neighbours 1 Li at 1.82 Å, 1 Fe at 1.88 Å, 2 Zn at 2.03 Å
O ×2; neighbours 1 Li at 1.82 Å, 1 Fe at 1.89 Å, 2 Zn at 2.03 Å
O ×4; neighbours 3 Fe at 1.89–2.01 Å, 1 Zn at 2.09 Å
O ×4; neighbours 1 Li at 1.90 Å, 3 Fe at 1.91–2.06 Å
O ×2; neighbours 2 Fe at 1.92 Å, 2 Zn at 2.08 Å
O ×2; neighbours 2 Fe at 1.92–1.94 Å, 2 Zn at 2.11 Å
Volume 158.8 Å³ per formula unit, formation energy -2365 kJ/mol

LiZn6Fe17O32
Space group Cm (No. 8), 112 atoms in the conventional cell
Cell: a = 10.259 Å, b = 5.922 Å, c = 19.602 Å, β = 99.86 °
Li ×2; neighbours 4 O at 1.98–2.00 Å
Zn ×2; neighbours 6 O at 2.06–2.11 Å
Zn ×2; neighbours 6 O at 2.07–2.12 Å
Zn ×2; neighbours 6 O at 2.07–2.12 Å
Zn ×2; neighbours 6 O at 2.07–2.11 Å
Zn ×2; neighbours 6 O at 2.07–2.12 Å
Zn ×2; neighbours 6 O at 2.04–2.11 Å
Fe ×2; neighbours 4 O at 1.87–1.90 Å
Fe ×2; neighbours 4 O at 1.88–1.91 Å
Fe ×2; neighbours 4 O at 1.89 Å
Fe ×4; neighbours 6 O at 1.99–2.03 Å
Fe ×4; neighbours 6 O at 1.99–2.04 Å
Fe ×2; neighbours 4 O at 1.87–1.91 Å
Fe ×2; neighbours 4 O at 1.88–1.91 Å
Fe ×4; neighbours 6 O at 1.93–2.06 Å
Fe ×2; neighbours 4 O at 1.86–1.90 Å
Fe ×2; neighbours 6 O at 1.95–2.08 Å
Fe ×2; neighbours 6 O at 1.98–2.07 Å
Fe ×2; neighbours 4 O at 1.89–1.91 Å
Fe ×4; neighbours 6 O at 1.96–2.07 Å
O ×4; neighbours 2 Fe at 1.88–1.99 Å, 2 Zn at 2.07 Å
O ×4; neighbours 2 Fe at 1.87–1.99 Å, 2 Zn at 2.06–2.07 Å
O ×2; neighbours 3 Fe at 1.90–2.02 Å, 1 Zn at 2.11 Å
O ×2; neighbours 3 Fe at 1.90–2.03 Å, 1 Zn at 2.10 Å
O ×2; neighbours 3 Fe at 1.91–2.03 Å, 1 Zn at 2.11 Å
O ×2; neighbours 3 Fe at 1.90–2.03 Å, 1 Zn at 2.11 Å
O ×2; neighbours 3 Fe at 1.91–2.02 Å, 1 Zn at 2.12 Å
O ×2; neighbours 3 Fe at 1.90–2.04 Å, 1 Zn at 2.12 Å
O ×4; neighbours 2 Fe at 1.88–1.99 Å, 2 Zn at 2.07 Å
O ×4; neighbours 2 Fe at 1.87–1.99 Å, 2 Zn at 2.07 Å
O ×2; neighbours 2 Fe at 1.93 Å, 1 Li at 1.98 Å, 1 Zn at 2.04 Å
O ×2; neighbours 3 Fe at 1.90–2.02 Å, 1 Zn at 2.10 Å
O ×2; neighbours 3 Fe at 1.89–2.04 Å, 1 Zn at 2.12 Å
O ×2; neighbours 3 Fe at 1.91–2.06 Å, 1 Zn at 2.09 Å
O ×2; neighbours 3 Fe at 1.91–2.03 Å, 1 Zn at 2.12 Å
O ×2; neighbours 4 Fe at 1.91–2.07 Å
O ×4; neighbours 3 Fe at 1.89–2.04 Å, 1 Zn at 2.11 Å
O ×4; neighbours 2 Fe at 1.86–1.99 Å, 2 Zn at 2.07 Å
O ×4; neighbours 3 Fe at 1.95–1.99 Å, 1 Li at 1.99 Å
O ×2; neighbours 3 Fe at 1.96–1.98 Å, 1 Li at 2.00 Å
O ×2; neighbours 4 Fe at 1.90–2.08 Å
O ×2; neighbours 4 Fe at 1.91–2.04 Å
O ×2; neighbours 3 Fe at 1.89–2.04 Å, 1 Zn at 2.09 Å
O ×4; neighbours 3 Fe at 1.89–2.03 Å, 1 Zn at 2.09 Å
Volume 586.7 Å³ per formula unit, formation energy -9364 kJ/mol

LiZn2Fe9O16
Space group Cm (No. 8), 56 atoms in the conventional cell
Cell: a = 10.251 Å, b = 5.916 Å, c = 10.247 Å, β = 109.56 °
Li ×2; neighbours 4 O at 1.99 Å
Zn ×2; neighbours 6 O at 2.03–2.10 Å
Zn ×2; neighbours 6 O at 2.06–2.12 Å
Fe ×2; neighbours 4 O at 1.90 Å
Fe ×2; neighbours 4 O at 1.86–1.90 Å
Fe ×2; neighbours 4 O at 1.89–1.91 Å
Fe ×4; neighbours 6 O at 1.92–2.07 Å
Fe ×2; neighbours 6 O at 1.96–2.06 Å
Fe ×2; neighbours 6 O at 1.97–2.08 Å
Fe ×4; neighbours 6 O at 1.96–2.06 Å
O ×4; neighbours 2 Fe at 1.86–2.00 Å, 2 Zn at 2.06–2.09 Å
O ×2; neighbours 3 Fe at 1.88–2.03 Å, 1 Zn at 2.12 Å
O ×2; neighbours 2 Fe at 1.92 Å, 1 Li at 1.99 Å, 1 Zn at 2.03 Å
O ×2; neighbours 3 Fe at 1.91–2.07 Å, 1 Zn at 2.10 Å
O ×2; neighbours 4 Fe at 1.91–2.08 Å
O ×4; neighbours 3 Fe at 1.89–2.03 Å, 1 Zn at 2.10 Å
O ×4; neighbours 3 Fe at 1.96–1.99 Å, 1 Li at 1.99 Å
O ×2; neighbours 3 Fe at 1.97 Å, 1 Li at 2.00 Å
O ×2; neighbours 4 Fe at 1.90–2.06 Å
O ×2; neighbours 4 Fe at 1.91–2.04 Å
O ×2; neighbours 3 Fe at 1.90–2.04 Å, 1 Zn at 2.09 Å
O ×4; neighbours 3 Fe at 1.90–2.04 Å, 1 Zn at 2.10 Å
Volume 292.8 Å³ per formula unit, formation energy -4714 kJ/mol

LiZn4Fe13O24
Space group Cm (No. 8), 84 atoms in the conventional cell
Cell: a = 10.258 Å, b = 5.921 Å, c = 14.482 Å, β = 90.17 °
Li ×2; neighbours 4 O at 1.98–2.00 Å
Zn ×2; neighbours 6 O at 2.06–2.11 Å
Zn ×2; neighbours 6 O at 2.07–2.12 Å
Zn ×2; neighbours 6 O at 2.04–2.11 Å
Zn ×2; neighbours 6 O at 2.07–2.12 Å
Fe ×2; neighbours 4 O at 1.89 Å
Fe ×4; neighbours 6 O at 1.99–2.04 Å
Fe ×2; neighbours 4 O at 1.87–1.90 Å
Fe ×2; neighbours 4 O at 1.88–1.91 Å
Fe ×4; neighbours 6 O at 1.92–2.06 Å
Fe ×4; neighbours 6 O at 1.96–2.07 Å
Fe ×2; neighbours 4 O at 1.86–1.90 Å
Fe ×2; neighbours 6 O at 1.95–2.08 Å
Fe ×2; neighbours 6 O at 1.98–2.07 Å
Fe ×2; neighbours 4 O at 1.89–1.91 Å
O ×4; neighbours 2 Fe at 1.88–1.99 Å, 2 Zn at 2.07 Å
O ×4; neighbours 2 Fe at 1.87–2.00 Å, 2 Zn at 2.06–2.08 Å
O ×2; neighbours 3 Fe at 1.90–2.02 Å, 1 Zn at 2.10 Å
O ×2; neighbours 3 Fe at 1.89–2.03 Å, 1 Zn at 2.11 Å
O ×2; neighbours 3 Fe at 1.91–2.06 Å, 1 Zn at 2.09 Å
O ×2; neighbours 3 Fe at 1.91–2.03 Å, 1 Zn at 2.12 Å
O ×2; neighbours 3 Fe at 1.91–2.04 Å, 1 Zn at 2.12 Å
O ×4; neighbours 3 Fe at 1.89–2.04 Å, 1 Zn at 2.11 Å
O ×4; neighbours 3 Fe at 1.95–1.99 Å, 1 Li at 1.99 Å
O ×4; neighbours 2 Fe at 1.86–2.00 Å, 2 Zn at 2.07–2.09 Å
O ×2; neighbours 3 Fe at 1.96–1.98 Å, 1 Li at 2.00 Å
O ×2; neighbours 3 Fe at 1.89–2.04 Å, 1 Zn at 2.12 Å
O ×2; neighbours 2 Fe at 1.92 Å, 1 Li at 1.98 Å, 1 Zn at 2.04 Å
O ×2; neighbours 4 Fe at 1.91–2.04 Å
O ×2; neighbours 4 Fe at 1.91–2.07 Å
O ×2; neighbours 3 Fe at 1.89–2.04 Å, 1 Zn at 2.09 Å
O ×4; neighbours 3 Fe at 1.89–2.03 Å, 1 Zn at 2.10 Å
O ×2; neighbours 4 Fe at 1.90–2.08 Å
Volume 439.8 Å³ per formula unit, formation energy -7040 kJ/mol

Li2Fe12P7
Space group P-6 (No. 174), 21 atoms in the conventional cell
Cell: a = 8.980 Å, c = 3.520 Å
Li ×1; neighbours 6 P at 2.73 Å, 12 Fe at 2.97–3.10 Å
Li ×1; neighbours 6 P at 2.71 Å, 9 Fe at 2.95–3.03 Å
Fe ×3; neighbours 4 P at 2.15–2.25 Å, 9 Fe at 2.51–3.52 Å, 1 Li at 3.05 Å
Fe ×3; neighbours 4 P at 2.25–2.28 Å, 7 Fe at 2.50–3.52 Å, 3 Li at 2.97–3.03 Å
Fe ×3; neighbours 5 P at 2.32–2.49 Å, 11 Fe at 2.63–3.52 Å
Fe ×3; neighbours 4 P at 2.21–2.30 Å, 7 Fe at 2.50–3.52 Å, 3 Li at 2.95–3.10 Å
P ×3; neighbours 7 Fe at 2.25–2.32 Å, 2 Li at 2.73 Å
P ×1; neighbours 9 Fe at 2.15–2.47 Å
P ×3; neighbours 7 Fe at 2.21–2.49 Å, 2 Li at 2.71 Å
Volume 245.8 Å³ per formula unit, formation energy -894 kJ/mol

LiFe6P4
Space group P-6m2 (No. 187), 11 atoms in the conventional cell
Cell: a = 6.704 Å, c = 3.247 Å
Li ×1; neighbours 6 P at 2.62 Å, 6 Fe at 2.83 Å
Fe ×3; neighbours 4 P at 2.20–2.25 Å, 8 Fe at 2.65–3.25 Å, 2 Li at 2.83 Å
Fe ×3; neighbours 5 P at 2.33–2.39 Å, 8 Fe at 2.56–3.25 Å
P ×1; neighbours 9 Fe at 2.25–2.39 Å
P ×3; neighbours 6 Fe at 2.20–2.33 Å, 2 Li at 2.62 Å
Volume 126.4 Å³ per formula unit, formation energy -490 kJ/mol

LiFePd2
Space group Fm-3m (No. 225), 16 atoms in the conventional cell
Cell: a = 5.965 Å
Li ×4; neighbours 8 Pd at 2.58 Å, 6 Fe at 2.98 Å
Fe ×4; neighbours 8 Pd at 2.58 Å, 6 Li at 2.98 Å
Pd ×8; neighbours 4 Fe at 2.58 Å, 4 Li at 2.58 Å, 6 Pd at 2.98 Å
Volume 53.0 Å³ per formula unit, formation energy -100 kJ/mol

LiFeRh2
Space group Fm-3m (No. 225), 16 atoms in the conventional cell
Cell: a = 5.850 Å
Li ×4; neighbours 8 Rh at 2.53 Å, 6 Fe at 2.93 Å
Fe ×4; neighbours 8 Rh at 2.53 Å, 6 Li at 2.93 Å
Rh ×8; neighbours 4 Fe at 2.53 Å, 4 Li at 2.53 Å, 6 Rh at 2.93 Å
Volume 50.1 Å³ per formula unit, formation energy -38 kJ/mol